Lowest-energy products of mixtures of solids, 0 K (calculated)

GeTe + Y2Te3: no products of lower energy found
HoI3 + Hf: no products of lower energy found
3 AsF5 + 5 Al -> 3 As + 5 AlF3   -3748 ± 40 kJ/mol
5 AuCl3 + 3 Mo -> 5 Au + 3 MoCl5   -925 ± 40 kJ/mol
Ir2S3 + MoS2: no products of lower energy found
OsTe2 + Er2Te3: no products of lower energy found

* * *

Polymorphs of Cu2ZnGeTe4 (±5 kJ/mol)

a) I-42m, 214.0 Å³ per formula unit, energy above the lowest 3.8 kJ/mol; a = 5.984 Å, c = 11.954 Å
   Zn (0.500, 0.500, 0.000): 4 Te at 2.65 Å
   Cu (0.000, 0.500, 0.750): 4 Te at 2.55 Å
   Ge (0.000, 0.000, 0.000): 4 Te at 2.60 Å
   Te (0.254, 0.254, 0.631): 2 Cu at 2.55 Å, 1 Ge at 2.60 Å, 1 Zn at 2.65 Å
b) I-4, 213.9 Å³ per formula unit, energy above the lowest 0.0 kJ/mol; a = 5.993 Å, c = 11.912 Å
   Zn (0.000, 0.000, 0.500): 4 Te at 2.62 Å
   Cu (0.000, 0.500, 0.250): 4 Te at 2.58 Å
   Cu (0.500, 0.500, 0.500): 4 Te at 2.55 Å
   Ge (0.000, 0.500, 0.750): 4 Te at 2.60 Å
   Te (0.747, 0.257, 0.375): 2 Cu at 2.55–2.58 Å, 1 Ge at 2.60 Å, 1 Zn at 2.62 Å

* * *

Crystal structure (±0.7 kcal/mol per atom)

### MnGeTe2
Space group R-3m (No. 166), 12 atoms in the conventional cell
Cell: a = 4.165 Å, c = 20.344 Å
Mn ×3 at 0.6667 0.3333 0.8333; neighbours 6 Te at 2.92 Å
Ge ×3 at 0.3333 0.6667 0.6667; neighbours 6 Te at 2.97 Å
Te ×6 at 0.0000 0.0000 0.7522; neighbours 3 Mn at 2.92 Å, 3 Ge at 2.97 Å
Volume 101.9 Å³ per formula unit, formation energy −26 kcal/mol